Crystal structures of TiS2 (computed, from a machine-learned potential, ±0.5 kcal/mol)

a) Pa-3, 52.9 Å³ per formula unit, energy above the lowest 20.0 kcal/mol
   Ti: 6 S at 2.45 Å
   S: 3 Ti at 2.45 Å
b) C2/m, 57.3 Å³ per formula unit, energy above the lowest 0.4 kcal/mol
   Ti: 6 S at 2.41 Å
   S: 3 Ti at 2.42 Å
   S: 3 Ti at 2.41 Å
c) I-42d, 71.9 Å³ per formula unit, energy above the lowest 21.7 kcal/mol
   Ti: 4 S at 2.27 Å
   S: 2 Ti at 2.27 Å
d) P2/c, 56.6 Å³ per formula unit, energy above the lowest 0.0 kcal/mol
   Ti: 6 S at 2.37–2.46 Å
   S: 3 Ti at 2.37–2.46 Å
e) P6_3/mmc, 57.3 Å³ per formula unit, energy above the lowest 11.2 kcal/mol
   Ti: 6 S at 2.44 Å
   S: 3 Ti at 2.44 Å
f) P-1, 58.2 Å³ per formula unit, energy above the lowest 0.6 kcal/mol
   Ti: 6 S at 2.36–2.48 Å
   S: 3 Ti at 2.36–2.48 Å
   S: 3 Ti at 2.36–2.48 Å